# Relaxed crystal structures (computed, from a machine-learned potential, ±0.05 eV/atom)

CsMnO2F4
Space group C2/m (No. 12), 16 atoms in the conventional cell
Cell: a = 7.439 Å, b = 6.545 Å, c = 6.301 Å, β = 109.50 °
Cs ×2 at 0.5000 0.5000 0.5000; neighbours 8 F at 3.04–3.21 Å, 6 O at 3.33 Å
Mn ×2 at 0.0000 0.5000 0.0000; neighbours 4 F at 1.81 Å
O ×4 at 0.0771 0.5000 0.5726; neighbours 1 O at 1.21 Å, 3 Cs at 3.33 Å
F ×8 at 0.1386 0.6953 0.1870; neighbours 1 Mn at 1.81 Å, 2 Cs at 3.04–3.21 Å
Volume 144.6 Å³ per formula unit, formation energy -2.077 eV/atom

LiCu3La8O16
Space group P1 (No. 1), 28 atoms in the conventional cell
Cell: a = 7.114 Å, b = 7.901 Å, c = 9.256 Å, α = 96.06 °, β = 109.78 °, γ = 113.79 °
Li ×1 at 0.5049 0.4733 0.5621; neighbours 3 O at 1.84–1.91 Å
La ×1 at 0.0213 0.0652 0.3242; neighbours 8 O at 2.37–2.69 Å
La ×1 at 0.0136 0.8619 0.6799; neighbours 6 O at 2.38–2.52 Å
La ×1 at 0.0168 0.5662 0.3419; neighbours 7 O at 2.37–2.68 Å
La ×1 at 0.5480 0.3099 0.8594; neighbours 6 O at 2.32–2.65 Å
La ×1 at 0.5704 0.8150 0.8625; neighbours 7 O at 2.34–2.80 Å
La ×1 at 0.0158 0.3470 0.6791; neighbours 6 O at 2.36–2.65 Å
La ×1 at 0.4583 0.0773 0.1802; neighbours 8 O at 2.41–2.65 Å
La ×1 at 0.4736 0.5849 0.1824; neighbours 8 O at 2.36–3.29 Å
Cu ×1 at 0.5345 0.9610 0.5368; neighbours 2 O at 1.76–1.78 Å
Cu ×1 at 0.9907 0.6559 0.9634; neighbours 3 O at 1.79–1.93 Å
Cu ×1 at 0.0072 0.2042 0.9924; neighbours 2 O at 1.84–1.86 Å
O ×1 at 0.4236 0.3393 0.3577; neighbours 1 O at 1.49 Å, 1 Li at 1.84 Å, 3 La at 2.65–2.69 Å
O ×1 at 0.8470 0.7574 0.3959; neighbours 4 La at 2.38–2.52 Å
O ×1 at 0.1978 0.7179 0.1634; neighbours 1 Cu at 1.79 Å, 3 La at 2.54–2.64 Å
O ×1 at 0.2813 0.4351 0.3585; neighbours 1 O at 1.49 Å, 1 Li at 1.91 Å, 3 La at 2.46–2.67 Å
O ×1 at 0.8450 0.2523 0.3934; neighbours 4 La at 2.39–2.46 Å
O ×1 at 0.3880 0.5104 0.8969; neighbours 4 La at 2.34–2.45 Å
O ×1 at 0.3812 0.0035 0.8926; neighbours 4 La at 2.33–2.48 Å
O ×1 at 0.1976 0.1716 0.6243; neighbours 4 La at 2.36–2.51 Å
O ×1 at 0.7518 0.6078 0.7624; neighbours 1 Li at 1.88 Å, 1 Cu at 1.92 Å, 3 La at 2.52–2.72 Å
O ×1 at 0.2944 0.9337 0.3765; neighbours 1 Cu at 1.76 Å, 3 La at 2.49–2.68 Å
O ×1 at 0.9426 0.3941 0.9205; neighbours 2 Cu at 1.86–1.93 Å, 3 La at 2.45–3.29 Å
O ×1 at 0.0370 0.9977 0.0514; neighbours 1 Cu at 1.84 Å, 3 La at 2.57–2.80 Å
O ×1 at 0.1773 0.6517 0.6320; neighbours 4 La at 2.37–2.55 Å
O ×1 at 0.6470 0.3926 0.1326; neighbours 4 La at 2.32–2.48 Å
O ×1 at 0.6381 0.8883 0.1363; neighbours 4 La at 2.36–2.41 Å
O ×1 at 0.7760 0.0071 0.7100; neighbours 1 Cu at 1.78 Å, 3 La at 2.46–2.65 Å
Volume 429.9 Å³ per formula unit, formation energy -2.836 eV/atom

MgMo2WSe2S4
Space group P1 (No. 1), 10 atoms in the conventional cell
Cell: a = 3.196 Å, b = 3.196 Å, c = 32.453 Å, α = 87.91 °, β = 87.70 °, γ = 60.00 °
Mg ×1 at 0.2647 0.1874 0.2299; neighbours 1 S at 2.68 Å, 1 Se at 2.91 Å
Mo ×1 at 0.6369 0.5490 0.0994; neighbours 6 S at 2.41 Å
Mo ×1 at 0.1669 0.1143 0.5676; neighbours 6 S at 2.41 Å
W ×1 at 0.8908 0.8247 0.3724; neighbours 6 Se at 2.51 Å
Se ×1 at 0.2085 0.1464 0.4250; neighbours 3 W at 2.51 Å
Se ×1 at 0.2397 0.1698 0.3198; neighbours 3 W at 2.51 Å, 1 Mg at 2.91 Å
S ×1 at 0.3177 0.2263 0.0518; neighbours 3 Mo at 2.41 Å
S ×1 at 0.8477 0.7916 0.5198; neighbours 3 Mo at 2.41 Å
S ×1 at 0.2894 0.2050 0.1474; neighbours 3 Mo at 2.41 Å, 1 Mg at 2.68 Å
S ×1 at 0.8194 0.7704 0.6153; neighbours 3 Mo at 2.41 Å
Volume 286.7 Å³ per formula unit, formation energy -0.721 eV/atom

NdPd3B
Space group Pm-3m (No. 221), 5 atoms in the conventional cell
Cell: a = 4.313 Å
Nd ×1 at 0.0000 0.0000 0.0000; neighbours 12 Pd at 3.05 Å, 6 Nd at 4.31 Å
B ×1 at 0.5000 0.5000 0.5000; neighbours 6 Pd at 2.16 Å
Pd ×3 at 0.0000 0.5000 0.5000; neighbours 2 B at 2.16 Å, 8 Pd at 3.05 Å, 4 Nd at 3.05 Å
Volume 80.2 Å³ per formula unit, formation energy -0.585 eV/atom
Same arrangement of atoms: DyRu3C

ErPdSb
Space group F-43m (No. 216), 12 atoms in the conventional cell
Cell: a = 6.468 Å
Er ×4 at 0.0000 0.5000 0.0000; neighbours 4 Pd at 2.80 Å, 6 Sb at 3.23 Å, 12 Er at 4.57 Å
Sb ×4 at 0.0000 0.0000 0.0000; neighbours 4 Pd at 2.80 Å, 6 Er at 3.23 Å
Pd ×4 at 0.7500 0.7500 0.2500; neighbours 4 Sb at 2.80 Å, 4 Er at 2.80 Å
Volume 67.7 Å³ per formula unit, formation energy -1.268 eV/atom
Same arrangement of atoms: SrPdTe, CePdBi, NdPdBi, YbPdBi

K2Re3S6
Space group C2/c (No. 15), 88 atoms in the conventional cell
Cell: a = 16.393 Å, b = 9.682 Å, c = 11.792 Å, β = 91.52 °
K ×4 at 0.5000 0.1041 0.2500; neighbours 8 S at 3.10–3.86 Å
K ×4 at 0.5000 0.7134 0.2500; neighbours 8 S at 3.10–3.39 Å
K ×8 at 0.6162 0.7390 0.5207; neighbours 9 S at 3.04–3.91 Å
Re ×8 at 0.8444 0.8482 0.0269; neighbours 5 S at 2.39–2.46 Å, 4 Re at 2.61 Å
Re ×8 at 0.7067 0.8226 0.1310; neighbours 5 S at 2.39–2.46 Å, 4 Re at 2.61–2.63 Å
Re ×8 at 0.2927 0.1034 0.0836; neighbours 5 S at 2.38–2.47 Å, 4 Re at 2.61–2.63 Å
S ×8 at 0.8369 0.9102 0.8304; neighbours 3 Re at 2.38–2.41 Å, 2 K at 3.10–3.71 Å
S ×8 at 0.2429 0.0412 0.4297; neighbours 3 Re at 2.39–2.42 Å, 2 K at 3.04–3.18 Å
S ×8 at 0.6637 0.7255 0.7796; neighbours 3 Re at 2.39–2.41 Å, 2 K at 3.13–3.16 Å
S ×8 at 0.5822 0.8617 0.0192; neighbours 3 Re at 2.43 Å, 5 K at 3.39–3.91 Å
S ×8 at 0.4720 0.5294 0.5765; neighbours 1 S at 2.12 Å, 1 Re at 2.46 Å, 3 K at 3.14–3.20 Å
S ×8 at 0.6463 0.9109 0.3059; neighbours 2 Re at 2.46 Å, 3 K at 3.08–3.12 Å
Volume 233.9 Å³ per formula unit, formation energy -0.884 eV/atom

CaP4Br12O4
Space group P1 (No. 1), 21 atoms in the conventional cell
Cell: a = 6.935 Å, b = 8.885 Å, c = 9.780 Å, α = 87.06 °, β = 81.18 °, γ = 87.57 °
Ca ×1 at 0.4128 0.8991 0.8453; neighbours 3 O at 2.31–2.38 Å, 4 Br at 2.83–3.73 Å
P ×1 at 0.6024 0.2888 0.7338; neighbours 1 O at 1.47 Å, 3 Br at 2.14–2.16 Å
P ×1 at 0.2257 0.6534 0.1535; neighbours 1 O at 1.47 Å, 3 Br at 2.15 Å
P ×1 at 0.2326 0.1547 0.3165; neighbours 1 O at 1.46 Å, 3 Br at 2.16–2.17 Å
P ×1 at 0.9651 0.9144 0.7707; neighbours 1 O at 1.49 Å, 2 Br at 2.42–2.45 Å
Br ×1 at 0.9991 0.6811 0.3281; neighbours 1 P at 2.15 Å
Br ×1 at 0.0790 0.1280 0.8818; neighbours 1 P at 2.45 Å, 1 Ca at 3.01 Å
Br ×1 at 0.6447 0.7647 0.6172; neighbours 1 Ca at 2.83 Å
Br ×1 at 0.4563 0.1469 0.1349; neighbours 1 P at 2.17 Å, 1 Ca at 3.73 Å
Br ×1 at 0.8469 0.3002 0.5706; neighbours 1 P at 2.15 Å
Br ×1 at 0.1342 0.4712 0.0435; neighbours 1 P at 2.16 Å
Br ×1 at 0.4794 0.5761 0.2432; neighbours 1 P at 2.16 Å
Br ×1 at 0.3367 0.9798 0.4516; neighbours 1 P at 2.16 Å
Br ×1 at 0.9704 0.0780 0.2530; neighbours 1 P at 2.16 Å
Br ×1 at 0.6738 0.4358 0.8863; neighbours 1 P at 2.16 Å
Br ×1 at 0.7635 0.8266 0.9810; neighbours 1 P at 2.42 Å, 1 Ca at 2.98 Å
Br ×1 at 0.3644 0.3987 0.6483; neighbours 1 P at 2.14 Å
O ×1 at 0.2670 0.7885 0.0615; neighbours 1 P at 1.47 Å, 1 Ca at 2.38 Å
O ×1 at 0.2039 0.3038 0.3746; neighbours 1 P at 1.46 Å
O ×1 at 0.5631 0.1342 0.7905; neighbours 1 P at 1.47 Å, 1 Ca at 2.37 Å
O ×1 at 0.1436 0.8135 0.7640; neighbours 1 P at 1.49 Å, 1 Ca at 2.31 Å
Volume 594.4 Å³ per formula unit, formation energy -1.087 eV/atom

LiSmAu2
Space group Fm-3m (No. 225), 16 atoms in the conventional cell
Cell: a = 6.884 Å
Li ×4 at 0.0000 0.0000 0.0000; neighbours 8 Au at 2.98 Å, 6 Sm at 3.44 Å
Sm ×4 at 0.5000 0.5000 0.5000; neighbours 8 Au at 2.98 Å, 6 Li at 3.44 Å, 12 Sm at 4.87 Å
Au ×8 at 0.2500 0.7500 0.7500; neighbours 4 Li at 2.98 Å, 4 Sm at 2.98 Å
Volume 81.5 Å³ per formula unit, formation energy -0.587 eV/atom